Crystal structures (calculated, ±0.05 eV/atom)

### Ca4MnFe11H4Si8O36
Space group P1 (No. 1), 64 atoms in the conventional cell
Cell: a = 5.842 Å, b = 8.787 Å, c = 12.920 Å, α = 90.01 °, β = 90.34 °, γ = 90.04 °
Ca: neighbours 7 O at 2.30–2.46 Å
Mn: neighbours 6 O at 2.02–2.29 Å
Fe: neighbours 6 O at 1.94–2.28 Å
Si: neighbours 4 O at 1.59–1.66 Å
H: neighbours 1 O at 0.98 Å
O: neighbours 0 to 2 Si at 1.59–1.66 Å, 0 to 5 Fe at 1.94–2.28 Å, 0 to 1 Ca at 2.30–2.46 Å, 0 to 1 Mn at 2.02–2.29 Å, 0 to 1 H at 0.98 Å
Volume 663.1 Å³ per formula unit, formation energy -2.450 eV/atom

### Pd5Al3
Space group Pbam (No. 55), 16 atoms in the conventional cell
Cell: a = 5.356 Å, b = 10.436 Å, c = 4.016 Å
Al ×2 at 0.5000 0.0000 0.0000; neighbours 8 Pd at 2.48–2.68 Å
Al ×4 at 0.6621 0.3573 0.5000; neighbours 10 Pd at 2.57–2.84 Å
Pd ×4 at 0.6873 0.1058 0.5000; neighbours 6 Al at 2.50–2.84 Å, 7 Pd at 2.84–2.98 Å
Pd ×2 at 0.5000 0.5000 0.0000; neighbours 6 Al at 2.65–2.68 Å, 8 Pd at 2.83–3.25 Å
Pd ×4 at 0.4040 0.2329 0.0000; neighbours 5 Al at 2.48–2.76 Å, 8 Pd at 2.70–3.25 Å
Volume 112.2 Å³ per formula unit, formation energy -0.895 eV/atom

* * *

Crystal structure (±5 kJ/mol per atom)

Hf2Ni2In
Space group P4_2/mnm (No. 136), 20 atoms in the conventional cell
Cell: a = 7.094 Å, c = 6.597 Å
Hf ×4 at 0.1728 0.8272 0.5000
Hf ×4 at 0.6598 0.6598 0.5000
In ×4 at 0.5000 0.0000 0.7500
Ni ×8 at 0.1261 0.1261 0.2663
Volume 83.0 Å³ per formula unit, formation energy -280 kJ/mol